# Y2CdAl polymorphs (calculated, ±0.6 kcal/mol)

a) Fm-3m, 97.4 Å³ per formula unit, relative energy 0.0 kcal/mol; a = 7.304 Å
   Y (0.250, 0.250, 0.750): 4 Cd at 3.16 Å, 4 Al at 3.16 Å, 6 Y at 3.65 Å
   Al (0.000, 0.000, 0.000): 8 Y at 3.16 Å
   Cd (0.000, 0.000, 0.500): 8 Y at 3.16 Å

b) Amm2, 101.1 Å³ per formula unit, relative energy 4.6 kcal/mol; a = 4.594 Å, b = 3.770 Å, c = 11.674 Å
   Y (0.000, 0.000, 0.780): 4 Cd at 3.13 Å, 3 Al at 3.17–3.26 Å, 10 Y at 3.72–4.59 Å
   Y (0.500, 0.000, 0.471): 4 Al at 3.12 Å, 3 Cd at 3.22 Å, 10 Y at 3.72–4.59 Å
   Al (0.000, 0.500, 0.552): 2 Cd at 2.85 Å, 7 Y at 3.12–3.26 Å
   Cd (0.500, 0.500, 0.696): 2 Al at 2.85 Å, 7 Y at 3.13–3.23 Å

* * *

# Y2CdHg polymorphs

a) P4/mmm, 100.0 Å³ per formula unit, energy above the lowest 0.0 kcal/mol
   Y: 4 Cd at 3.19 Å, 4 Hg at 3.19 Å, 6 Y at 3.68–3.70 Å
   Cd: 8 Y at 3.19 Å
   Hg: 8 Y at 3.19 Å
b) Fm-3m, 99.9 Å³ per formula unit, energy above the lowest 0.4 kcal/mol
   Y: 4 Hg at 3.19 Å, 4 Cd at 3.19 Å, 6 Y at 3.68 Å
   Cd: 8 Y at 3.19 Å
   Hg: 8 Y at 3.19 Å